Crystal structures (calculated, machine-learned potential, ±0.7 kcal/mol per atom)

LiCo2OF5
Space group P1 (No. 1), 27 atoms in the conventional cell
Cell: a = 4.428 Å, b = 8.326 Å, c = 8.450 Å, α = 60.56 °, β = 88.84 °, γ = 87.72 °
Li ×1 at 0.5198 0.3293 0.3396; neighbours 5 F at 1.90–2.00 Å, 1 O at 2.15 Å
Li ×1 at 0.9779 0.9977 0.0050; neighbours 5 F at 1.89–1.98 Å, 1 O at 2.12 Å
Li ×1 at 0.5253 0.6646 0.6720; neighbours 5 F at 1.90–1.99 Å, 1 O at 2.15 Å
Co ×1 at 0.0155 0.6410 0.0062; neighbours 1 O at 1.75 Å, 5 F at 1.96–2.01 Å
Co ×1 at 0.4801 0.3262 0.0060; neighbours 1 O at 1.77 Å, 5 F at 1.94–2.01 Å
Co ×1 at 0.0161 0.9869 0.3532; neighbours 1 O at 1.77 Å, 5 F at 1.95–2.01 Å
Co ×1 at 0.4808 0.6870 0.3253; neighbours 1 O at 1.76 Å, 5 F at 1.96–2.03 Å
Co ×1 at 0.4822 0.0067 0.6873; neighbours 1 O at 1.75 Å, 5 F at 1.96–2.01 Å
Co ×1 at 0.0174 0.3346 0.6592; neighbours 1 O at 1.77 Å, 5 F at 1.94–2.03 Å
O ×1 at 0.2538 0.4428 0.0958; neighbours 2 Co at 1.75–1.77 Å, 1 Li at 2.15 Å
O ×1 at 0.2580 0.7891 0.4289; neighbours 2 Co at 1.76 Å, 1 Li at 2.15 Å
O ×1 at 0.2369 0.1261 0.7625; neighbours 2 Co at 1.75–1.77 Å, 1 Li at 2.12 Å
F ×1 at 0.2355 0.7764 0.1037; neighbours 1 Li at 1.94 Å, 2 Co at 1.97 Å
F ×1 at 0.7291 0.5655 0.2167; neighbours 2 Co at 1.96–2.01 Å, 1 Li at 1.98 Å
F ×1 at 0.2553 0.4555 0.4329; neighbours 1 Li at 1.94 Å, 2 Co at 1.97 Å
F ×1 at 0.2327 0.1087 0.1126; neighbours 2 Co at 1.95–2.01 Å, 1 Li at 1.98 Å
F ×1 at 0.7445 0.2075 0.2265; neighbours 1 Li at 1.94 Å, 2 Co at 1.98–2.00 Å
F ×1 at 0.7407 0.2224 0.5603; neighbours 1 Li at 1.90 Å, 2 Co at 1.98–1.99 Å
F ×1 at 0.7593 0.8915 0.2265; neighbours 1 Li at 1.89 Å, 2 Co at 1.96–2.01 Å
F ×1 at 0.2578 0.1101 0.4504; neighbours 2 Co at 1.95–2.01 Å, 1 Li at 2.00 Å
F ×1 at 0.7377 0.8979 0.5634; neighbours 1 Li at 1.96 Å, 2 Co at 1.98–2.00 Å
F ×1 at 0.7530 0.5537 0.5466; neighbours 2 Co at 1.94–2.03 Å, 1 Li at 1.96 Å
F ×1 at 0.7675 0.8762 0.8920; neighbours 1 Li at 1.97 Å, 2 Co at 1.98–2.00 Å
F ×1 at 0.2625 0.7781 0.7801; neighbours 1 Li at 1.95 Å, 2 Co at 1.96–2.01 Å
F ×1 at 0.2644 0.4466 0.7698; neighbours 2 Co at 1.98 Å, 1 Li at 1.99 Å
F ×1 at 0.7448 0.5452 0.8933; neighbours 1 Li at 1.90 Å, 2 Co at 1.96–2.01 Å
F ×1 at 0.7514 0.2325 0.8844; neighbours 2 Co at 1.94–2.03 Å, 1 Li at 1.95 Å
Volume 90.4 Å³ per formula unit, formation energy -448 kcal/mol

LiCoOF
Space group P4/nmm (No. 129), 16 atoms in the conventional cell, origin choice 2
Cell: a = 2.936 Å, c = 16.533 Å
Li ×2 at 0.2500 0.2500 0.3228; neighbours 5 F at 1.96–2.08 Å, 1 O at 2.07 Å
Li ×2 at 0.7500 0.7500 0.4422; neighbours 6 F at 1.92–2.08 Å
Co ×2 at 0.2500 0.2500 0.8052; neighbours 5 O at 2.08–2.15 Å, 1 F at 2.17 Å
Co ×2 at 0.7500 0.7500 0.9340; neighbours 6 O at 2.08–2.17 Å
O ×2 at 0.7500 0.7500 0.8025; neighbours 1 Li at 2.07 Å, 5 Co at 2.08–2.17 Å
O ×2 at 0.2500 0.2500 0.9349; neighbours 6 Co at 2.08–2.17 Å
F ×2 at 0.7500 0.7500 0.3258; neighbours 5 Li at 1.92–2.08 Å, 1 Co at 2.17 Å
F ×2 at 0.2500 0.2500 0.4413; neighbours 6 Li at 1.93–2.08 Å
Volume 35.6 Å³ per formula unit, formation energy -201 kcal/mol